Relaxed crystal structures (calculated, machine-learned potential, ±0.05 eV/atom)

### Li3Cr3VO8
Space group P-1 (No. 2), 15 atoms in the conventional cell
Cell: a = 5.734 Å, b = 5.776 Å, c = 5.799 Å, α = 60.64 °, β = 89.98 °, γ = 60.62 °
Li ×1 at 0.5000 0.0000 0.5000; neighbours 6 O at 2.12–2.19 Å
Li ×1 at 0.5000 0.5000 0.5000; neighbours 6 O at 2.09–2.17 Å
Li ×1 at 0.0000 0.5000 0.5000; neighbours 6 O at 2.09–2.18 Å
V ×1 at 0.0000 0.0000 0.0000; neighbours 6 O at 1.89–1.99 Å
Cr ×1 at 0.5000 0.0000 0.0000; neighbours 6 O at 1.95–1.98 Å
Cr ×1 at 0.0000 0.5000 0.0000; neighbours 6 O at 1.97–2.01 Å
Cr ×1 at 0.5000 0.5000 0.0000; neighbours 6 O at 1.97–1.99 Å
O ×2 at 0.7346 0.5319 0.2169; neighbours 3 Cr at 1.95–1.97 Å, 2 Li at 2.12 Å
O ×2 at 0.7380 0.0220 0.2198; neighbours 2 Cr at 1.96–1.99 Å, 1 V at 1.97 Å, 2 Li at 2.12–2.18 Å
O ×2 at 0.2309 0.0182 0.2143; neighbours 1 V at 1.89 Å, 2 Cr at 1.98–2.01 Å, 2 Li at 2.17–2.19 Å
O ×2 at 0.7606 0.4790 0.7726; neighbours 2 Cr at 1.99 Å, 1 V at 1.99 Å, 3 Li at 2.09–2.17 Å
Volume 138.4 Å³ per formula unit, formation energy -2.382 eV/atom

### Sm2Fe17N2
Space group C2/m (No. 12), 42 atoms in the conventional cell
Cell: a = 9.716 Å, b = 8.593 Å, c = 6.535 Å, β = 98.61 °
Sm ×4 at 0.3404 0.0000 0.6545; neighbours 2 N at 2.48 Å, 19 Fe at 3.08–3.34 Å
Fe ×4 at 0.5000 0.7903 0.0000; neighbours 10 Fe at 2.45–2.77 Å, 2 Sm at 3.11 Å
Fe ×8 at 0.6406 0.3578 0.2810; neighbours 1 N at 1.89 Å, 10 Fe at 2.44–2.72 Å, 2 Sm at 3.10–3.13 Å
Fe ×2 at 0.0000 0.0000 0.5000; neighbours 10 Fe at 2.45–2.67 Å, 2 Sm at 3.31 Å
Fe ×4 at 0.7500 0.7500 0.0000; neighbours 10 Fe at 2.44–2.64 Å, 2 Sm at 3.33 Å
Fe ×4 at 0.6543 0.0000 0.8559; neighbours 9 Fe at 2.47–2.68 Å, 3 Sm at 3.14–3.34 Å
Fe ×8 at 0.4015 0.7459 0.3407; neighbours 1 N at 1.93 Å, 9 Fe at 2.48–2.72 Å, 3 Sm at 3.11–3.32 Å
Fe ×4 at 0.0960 0.0000 0.9050; neighbours 13 Fe at 2.39–2.77 Å, 1 Sm at 3.08 Å
N ×4 at 0.2500 0.7500 0.5000; neighbours 4 Fe at 1.89–1.93 Å, 2 Sm at 2.48 Å
Volume 269.8 Å³ per formula unit, formation energy -0.136 eV/atom

### LiYbNbO3
Space group Imm2 (No. 44), 12 atoms in the conventional cell
Cell: a = 3.042 Å, b = 4.385 Å, c = 9.685 Å
Li ×2 at 0.5000 0.0000 0.1702; neighbours 6 O at 2.12–2.21 Å
Yb ×2 at 0.5000 0.0000 0.4999; neighbours 6 O at 2.19–2.29 Å
Nb ×2 at 0.0000 0.5000 0.3327; neighbours 6 O at 2.19–2.25 Å
O ×2 at 0.5000 0.5000 0.1698; neighbours 2 Nb at 2.19 Å, 2 Li at 2.19 Å, 2 Yb at 2.24 Å
O ×2 at 0.5000 0.5000 0.5041; neighbours 2 Yb at 2.19 Å, 2 Li at 2.21 Å, 2 Nb at 2.25 Å
O ×2 at 0.0000 0.0000 0.3227; neighbours 2 Li at 2.12 Å, 2 Nb at 2.19 Å, 2 Yb at 2.29 Å
Volume 64.6 Å³ per formula unit, formation energy -2.539 eV/atom

### FeO
Space group P1 (No. 1), 80 atoms in the conventional cell
Cell: a = 9.547 Å, b = 10.181 Å, c = 10.208 Å, α = 80.21 °, β = 88.79 °, γ = 87.84 °
Fe: neighbours 1 to 6 O at 1.86–2.40 Å, 0 to 5 Fe at 2.42–2.64 Å
O: neighbours 3 to 5 Fe at 1.86–2.40 Å
Volume 24.4 Å³ per formula unit, formation energy -1.199 eV/atom